Relaxed crystal structures (computed, from a machine-learned potential, ±5 kJ/mol per atom)

### La3Zr
Space group P6_3/mmc (No. 194), 8 atoms in the conventional cell
Cell: a = 7.253 Å, c = 5.793 Å
La ×6 at 0.3473 0.1736 0.7500; neighbours 12 La at 3.47–5.02 Å, 4 Zr at 3.52–3.63 Å
Zr ×2 at 0.6667 0.3333 0.2500; neighbours 12 La at 3.52–3.63 Å
Volume 132.0 Å³ per formula unit, formation energy 68 kJ/mol
Same arrangement of atoms: Pm3Sc, Ac3Pa, Ti3Si

---

### La3Zr
Space group Pm-3m (No. 221), 4 atoms in the conventional cell
Cell: a = 5.054 Å
La ×3 at 0.5000 0.0000 0.0000; neighbours 14 La at 3.57–5.05 Å, 4 Zr at 3.57 Å
Zr ×1 at 0.5000 0.5000 0.5000; neighbours 12 La at 3.57 Å
Volume 129.1 Å³ per formula unit, formation energy 67 kJ/mol
Same arrangement of atoms: Pr3Tl, Pa3Cd, Tm3Hg, Nd3In

---

### Li
Space group C2 (No. 5), 8 atoms in the conventional cell
Cell: a = 5.320 Å, b = 3.073 Å, c = 10.034 Å, β = 90.10 °
Li ×2 at 0.0000 0.9986 0.5000; neighbours 12 Li at 3.07 Å
Li ×4 at 0.8368 0.4973 0.7503; neighbours 12 Li at 3.06–3.08 Å
Li ×2 at 0.0000 0.0022 0.0000; neighbours 12 Li at 3.06–3.08 Å
Volume 20.5 Å³ per formula unit, formation energy 0 kJ/mol

---

### Li
Space group I-43d (No. 220), 16 atoms in the conventional cell
Cell: a = 6.882 Å
Li ×16 at 0.2512 0.7488 0.2488; neighbours 8 Li at 2.98 Å
Volume 20.4 Å³ per formula unit, formation energy 0 kJ/mol

---

### Li
Space group Im-3m (No. 229), 2 atoms in the conventional cell
Cell: a = 3.446 Å
Li ×2 at 0.0000 0.0000 0.0000; neighbours 8 Li at 2.98 Å
Volume 20.5 Å³ per formula unit, formation energy 0 kJ/mol
Same arrangement of atoms: In, Al, Hg, Sb

---

### Li
Space group Fm-3m (No. 225), 4 atoms in the conventional cell
Cell: a = 4.344 Å
Li ×4 at 0.0000 0.0000 0.0000; neighbours 12 Li at 3.07 Å
Volume 20.5 Å³ per formula unit, formation energy 0 kJ/mol
Same arrangement of atoms: K, Cu, Sc, Pm

Relaxed crystal structure (±0.05 eV/atom)

### LiLuSn
Space group P6_3mc (No. 186), 24 atoms in the conventional cell
Cell: a = 9.163 Å, c = 7.059 Å
Li ×6 at 0.3334 0.1667 0.7838; neighbours 4 Sn at 2.65–3.17 Å, 6 Lu at 3.05–3.32 Å
Li ×2 at 0.6667 0.3333 0.1839; neighbours 4 Sn at 2.67–3.01 Å, 6 Lu at 3.12–3.30 Å
Lu ×6 at 0.0213 0.5107 0.9940; neighbours 6 Sn at 3.10–3.27 Å, 6 Li at 3.11–3.30 Å, 6 Lu at 3.55–4.58 Å
Lu ×2 at 0.0000 0.0000 0.9990; neighbours 6 Li at 3.05–3.32 Å, 6 Sn at 3.12–3.25 Å, 8 Lu at 3.53–4.58 Å
Sn ×6 at 0.3334 0.1667 0.2323; neighbours 4 Li at 2.67–3.17 Å, 6 Lu at 3.12–3.25 Å
Sn ×2 at 0.6667 0.3333 0.7582; neighbours 4 Li at 2.65–3.01 Å, 6 Lu at 3.10–3.27 Å
Volume 64.2 Å³ per formula unit, formation energy -0.703 eV/atom
Same arrangement of atoms: LiYSn, LiDySn, LiHoSn, LiGdSn